# Relaxed crystal structures (computed, from a machine-learned potential, ±1.2 kcal/mol per atom)

Rh3Sn
Space group P6_3/mmc (No. 194), 8 atoms in the conventional cell
Cell: a = 5.560 Å, c = 4.444 Å
Sn ×2; neighbours 12 Rh at 2.76–2.78 Å
Rh ×6; neighbours 8 Rh at 2.72–2.83 Å, 4 Sn at 2.76–2.78 Å
Volume 59.5 Å³ per formula unit, formation energy -28 kcal/mol

---

GeTe
Space group Pnma (No. 62), 8 atoms in the conventional cell
Cell: a = 11.419 Å, b = 4.092 Å, c = 4.594 Å
Ge ×4; neighbours 3 Te at 2.75–2.77 Å
Te ×4; neighbours 3 Ge at 2.75–2.77 Å
Volume 53.7 Å³ per formula unit, formation energy -2 kcal/mol

---

K2YInF6
Space group Fm-3m (No. 225), 40 atoms in the conventional cell
Cell: a = 9.387 Å
K ×8; neighbours 12 F at 3.32 Å
Y ×4; neighbours 6 F at 2.15 Å
In ×4; neighbours 6 F at 2.55 Å
F ×24; neighbours 1 Y at 2.15 Å, 1 In at 2.55 Å, 4 K at 3.32 Å
Volume 206.8 Å³ per formula unit, formation energy -733 kcal/mol

---

Cs3LaBr6
Space group P2_1/c (No. 14), 40 atoms in the conventional cell
Cell: a = 14.592 Å, b = 8.680 Å, c = 13.604 Å, β = 107.73 °
Cs ×4; neighbours 8 Br at 3.41–4.07 Å
Cs ×4; neighbours 9 Br at 3.61–4.21 Å
Cs ×4; neighbours 8 Br at 3.57–3.83 Å
La ×2; neighbours 6 Br at 2.93 Å
La ×2; neighbours 6 Br at 2.89–2.96 Å
Br ×4; neighbours 1 La at 2.89 Å, 4 Cs at 3.58–3.84 Å
Br ×4; neighbours 1 La at 2.93 Å, 4 Cs at 3.57–4.21 Å
Br ×4; neighbours 1 La at 2.93 Å, 4 Cs at 3.51–3.83 Å
Br ×4; neighbours 1 La at 2.94 Å, 4 Cs at 3.57–3.59 Å
Br ×4; neighbours 1 La at 2.90 Å, 4 Cs at 3.41–3.94 Å
Br ×4; neighbours 1 La at 2.96 Å, 5 Cs at 3.64–4.07 Å
Volume 410.3 Å³ per formula unit, formation energy -502 kcal/mol